Relaxed crystal structures (calculated, ±0.07 eV per atom)

Nd2Ir3Al9
Space group Cmcm (No. 63), 56 atoms in the conventional cell
Cell: a = 13.016 Å, b = 7.607 Å, c = 9.506 Å
Nd ×8 at 0.1623 0.1666 0.7500
Al ×4 at 0.0000 0.8697 0.7500
Al ×16 at 0.8334 0.8311 0.9272
Al ×8 at 0.0000 0.6660 0.4526
Al ×8 at 0.8962 0.5564 0.7500
Ir ×8 at 0.1709 0.5000 0.0000
Ir ×4 at 0.0000 0.0000 0.0000
Volume 235.3 Å³ per formula unit, formation energy -12.38 eV per formula unit

Pr2Ir3Al9
Space group Cmcm (No. 63), 56 atoms in the conventional cell
Cell: a = 13.035 Å, b = 7.621 Å, c = 9.525 Å
Pr ×8 at 0.6623 0.8334 0.7500
Al ×4 at 0.5000 0.1307 0.7500
Al ×16 at 0.3335 0.1691 0.5727
Al ×8 at 0.5000 0.3342 0.0467
Al ×8 at 0.3965 0.4435 0.7500
Ir ×8 at 0.6708 0.5000 0.5000
Ir ×4 at 0.5000 0.0000 0.5000
Volume 236.6 Å³ per formula unit, formation energy -12.33 eV per formula unit

Sc2IrAl
Space group Fm-3m (No. 225), 16 atoms in the conventional cell
Cell: a = 6.548 Å
Sc ×8 at 0.7500 0.7500 0.2500
Al ×4 at 0.0000 0.5000 0.0000
Ir ×4 at 0.5000 0.5000 0.0000
Volume 70.2 Å³ per formula unit, formation energy -2.89 eV per formula unit
Same arrangement of atoms: LiRh2Sb, FeRh2Al, Lu2PdPt, Hf2ReRh

ScIr2Al
Space group Fm-3m (No. 225), 16 atoms in the conventional cell
Cell: a = 6.181 Å
Sc ×4 at 0.5000 0.5000 0.0000
Al ×4 at 0.5000 0.5000 0.5000
Ir ×8 at 0.2500 0.7500 0.7500
Volume 59.0 Å³ per formula unit, formation energy -4.02 eV per formula unit
Same arrangement of atoms: VMnRu2, Nb2MoRu, Nb2TcFe, MgIr2Si

Sm2Ir3Al9
Space group Cmcm (No. 63), 56 atoms in the conventional cell
Cell: a = 12.982 Å, b = 7.581 Å, c = 9.472 Å
Sm ×8 at 0.1624 0.1667 0.2500
Al ×4 at 0.0000 0.8706 0.2500
Al ×16 at 0.8332 0.8315 0.4268
Al ×8 at 0.0000 0.6663 0.9511
Al ×8 at 0.8959 0.5563 0.2500
Ir ×8 at 0.1711 0.5000 0.5000
Ir ×4 at 0.0000 0.0000 0.5000
Volume 233.0 Å³ per formula unit, formation energy -12.45 eV per formula unit

TcIrAl2
Space group P4/mmm (No. 123), 4 atoms in the conventional cell
Cell: a = 4.301 Å, c = 2.931 Å
Al ×2 at 0.0000 0.5000 0.0000
Tc ×1 at 0.5000 0.5000 0.5000
Ir ×1 at 0.0000 0.0000 0.5000
Volume 54.2 Å³ per formula unit, formation energy -2.52 eV per formula unit

ThIrAl
Space group P-62m (No. 189), 9 atoms in the conventional cell
Cell: a = 7.158 Å, c = 4.123 Å
Th ×3 at 0.4178 0.0000 0.0000
Al ×3 at 0.7690 0.0000 0.5000
Ir ×2 at 0.3333 0.6667 0.5000
Ir ×1 at 0.0000 0.0000 0.0000
Volume 61.0 Å³ per formula unit, formation energy -2.83 eV per formula unit
Same arrangement of atoms: GdPdAl

VIrAl2
Space group Imm2 (No. 44), 8 atoms in the conventional cell
Cell: a = 2.786 Å, b = 8.406 Å, c = 4.839 Å
Al ×4 at 0.5000 0.7407 0.3304
V ×2 at 0.5000 0.5000 0.6771
Ir ×2 at 0.0000 0.5000 0.1621
Volume 56.7 Å³ per formula unit, formation energy -1.74 eV per formula unit

---

Relaxed crystal structures (±5 kJ/mol per atom)

Y2Ir3Al9
Space group Cmcm (No. 63), 56 atoms in the conventional cell
Cell: a = 12.925 Å, b = 7.543 Å, c = 9.411 Å
Y ×8 at 0.6619 0.1666 0.7500; neighbours 11 Al at 3.02–3.13 Å, 6 Ir at 3.39–3.45 Å, 3 Y at 4.19–4.41 Å
Al ×4 at 0.5000 0.8708 0.7500; neighbours 2 Ir at 2.55 Å, 6 Al at 2.73 Å, 2 Y at 3.06 Å
Al ×16 at 0.3328 0.8318 0.9264; neighbours 3 Ir at 2.53–2.60 Å, 5 Al at 2.74–2.89 Å, 3 Y at 3.02–3.05 Å
Al ×8 at 0.5000 0.6667 0.4495; neighbours 3 Ir at 2.56–2.60 Å, 5 Al at 2.69–2.86 Å, 2 Y at 3.08 Å
Al ×8 at 0.3953 0.5560 0.7500; neighbours 2 Ir at 2.54 Å, 6 Al at 2.71–2.86 Å, 2 Y at 3.03–3.13 Å
Ir ×8 at 0.6718 0.5000 0.0000; neighbours 8 Al at 2.53–2.60 Å, 4 Y at 3.43–3.45 Å
Ir ×4 at 0.5000 0.0000 0.0000; neighbours 8 Al at 2.55–2.60 Å, 4 Y at 3.39 Å
Volume 229.4 Å³ per formula unit, formation energy -1212 kJ/mol

Zr6Ir7Al16
Space group Fm-3m (No. 225), 116 atoms in the conventional cell
Cell: a = 12.245 Å
Zr ×24 at 0.0000 0.0000 0.6900; neighbours 8 Al at 2.83–3.12 Å, 5 Ir at 3.15–3.80 Å, 4 Zr at 3.29 Å
Al ×32 at 0.6198 0.1198 0.3802; neighbours 4 Ir at 2.54–2.69 Å, 6 Al at 2.77–2.93 Å, 3 Zr at 3.12 Å
Al ×32 at 0.8376 0.8376 0.6624; neighbours 3 Ir at 2.50 Å, 3 Al at 2.77 Å, 3 Zr at 2.83 Å
Ir ×4 at 0.5000 0.0000 0.5000; neighbours 8 Al at 2.54 Å, 6 Zr at 3.80 Å
Ir ×24 at 0.2500 0.7500 0.5000; neighbours 8 Al at 2.50–2.69 Å, 4 Zr at 3.15 Å
Volume 459.0 Å³ per formula unit, formation energy -2461 kJ/mol

K3Al
Space group I4/mmm (No. 139), 8 atoms in the conventional cell
Cell: a = 5.833 Å, c = 10.643 Å
K ×4 at 0.0000 0.5000 0.2500; neighbours 4 Al at 3.95 Å, 8 K at 3.95–4.12 Å
K ×2 at 0.5000 0.5000 0.0000; neighbours 8 K at 3.95 Å
Al ×2 at 0.5000 0.5000 0.5000; neighbours 8 K at 3.95 Å
Volume 181.0 Å³ per formula unit, formation energy 114 kJ/mol